# ZS2 (R-3m), Z = V, Nb and Ta (computed, ±3 kJ/mol per atom)

| compound | a (Å) | c (Å) | volume per formula unit (Å³) | formation energy (kJ/mol) |
| --- | --- | --- | --- | --- |
| VS2 | 3.169 | 17.708 | 51.4 | -271 |
| NbS2 | 3.346 | 17.927 | 57.9 | -321 |
| TaS2 | 3.346 | 17.995 | 58.2 | -331 |

---

# QSb (P6_3/mmc), Q = Ni, Pd and Pt (±1.2 kcal/mol per atom)

compound  a (Å)  c (Å)  shortest distance from Q (Å)  energy of formation (kcal/mol)
NiSb      3.924  5.109  2.55                          -16
PdSb      4.059  5.577  2.73                          -23
PtSb      4.129  5.476  2.74                          -18

---

# QSb2O4 (P4_2/mbc), Q = Mn, Fe, Co, Ni, Cu and Zn (±3 kJ/mol per atom)

compound  a (Å)  c (Å)  volume per formula unit (Å³)  Q–O distance (Å)  formation energy from the elements (kJ/mol)
MnSb2O4   8.664  5.975  112.1                         2.14              -1134
FeSb2O4   8.569  5.881  108.0                         2.10              -1005
CoSb2O4   8.468  5.906  105.9                         2.07              -974
NiSb2O4   8.351  5.902  102.9                         2.05              -976
CuSb2O4   8.701  5.794  109.7                         1.97              -874
ZnSb2O4   8.466  5.918  106.1                         2.07              -1073